# Crystal structure (calculated, ±0.05 eV/atom)

AlAs
Space group Pa-3 (No. 205), 16 atoms in the conventional cell
Cell: a = 6.924 Å
Al ×8 at 0.3424 0.3424 0.3424; neighbours 4 As at 2.41–2.50 Å
As ×8 at 0.1417 0.1417 0.1417; neighbours 4 Al at 2.41–2.50 Å
Volume 41.5 Å³ per formula unit, formation energy -0.485 eV/atom
Same arrangement of atoms: GaAs, CuBr, InAs, AlSb

* * *

# Crystal structure (±0.03 eV/atom)

Na2AlBAs4O14
Space group P2_1/c (No. 14), 88 atoms in the conventional cell
Cell: a = 4.580 Å, b = 20.660 Å, c = 10.861 Å, β = 90.55 °
Na ×4 at 0.2182 0.9747 0.4186; neighbours 7 O at 2.26–2.87 Å
Na ×4 at 0.7812 0.2907 0.5259; neighbours 8 O at 2.32–2.88 Å
Al ×4 at 0.7779 0.1766 0.7256; neighbours 6 O at 1.84–1.91 Å
B ×4 at 0.7973 0.6061 0.3615; neighbours 4 O at 1.46–1.48 Å
As ×4 at 0.2609 0.1456 0.5328; neighbours 4 O at 1.62–1.79 Å
As ×4 at 0.7251 0.7217 0.2151; neighbours 4 O at 1.66–1.72 Å
As ×4 at 0.7342 0.6056 0.6248; neighbours 4 O at 1.66–1.73 Å
As ×4 at 0.2961 0.5358 0.2896; neighbours 4 O at 1.61–1.75 Å
O ×4 at 0.0976 0.3388 0.7116; neighbours 1 B at 1.47 Å, 1 As at 1.69 Å, 1 Na at 2.66 Å
O ×4 at 0.0152 0.1035 0.7642; neighbours 1 As at 1.66 Å, 1 Al at 1.91 Å, 1 Na at 2.77 Å
O ×4 at 0.0203 0.2269 0.8328; neighbours 1 As at 1.66 Å, 1 Al at 1.91 Å, 1 Na at 2.40 Å
O ×4 at 0.9728 0.6991 0.9045; neighbours 1 As at 1.69 Å, 1 Al at 1.88 Å, 1 Na at 2.33 Å
O ×4 at 0.1092 0.4168 0.9684; neighbours 1 As at 1.62 Å, 2 Na at 2.28–2.36 Å
O ×4 at 0.6024 0.5276 0.6122; neighbours 2 As at 1.73–1.75 Å
O ×4 at 0.4535 0.7482 0.3013; neighbours 1 As at 1.66 Å, 1 Al at 1.90 Å, 1 Na at 2.32 Å
O ×4 at 0.6416 0.0174 0.3518; neighbours 1 As at 1.61 Å, 3 Na at 2.26–2.87 Å
O ×4 at 0.4372 0.1932 0.4181; neighbours 2 As at 1.72–1.79 Å, 1 Na at 2.81 Å
O ×4 at 0.4788 0.5986 0.3562; neighbours 1 B at 1.47 Å, 1 As at 1.70 Å, 1 Na at 2.88 Å
O ×4 at 0.5475 0.1557 0.8654; neighbours 1 As at 1.66 Å, 1 Al at 1.91 Å, 1 Na at 2.32 Å
O ×4 at 0.1059 0.1212 0.0114; neighbours 1 B at 1.48 Å, 1 As at 1.69 Å, 1 Na at 2.36 Å
O ×4 at 0.4550 0.8731 0.3761; neighbours 1 As at 1.67 Å, 1 Al at 1.84 Å, 1 Na at 2.41 Å
O ×4 at 0.0627 0.4532 0.6807; neighbours 1 B at 1.46 Å, 1 As at 1.69 Å
Volume 256.9 Å³ per formula unit, formation energy −1.995 eV/atom